Crystal structures of Rb4PbO4 (computed, machine-learned potential, ±6 kJ/mol)

A) P2_1/c, 206.7 Å³ per formula unit, relative energy 9.8 kJ/mol; a = 11.141 Å, b = 7.038 Å, c = 11.262 Å, β = 110.6 °
   Rb: 5 to 6 O at 2.67–3.73 Å
   Pb: 4 O at 2.06–2.08 Å
   O: 1 Pb at 2.06–2.08 Å, 5 to 6 Rb at 2.67–3.73 Å

B) P-1, 204.7 Å³ per formula unit, relative energy 0.3 kJ/mol; a = 6.790 Å, b = 6.820 Å, c = 10.162 Å, α = 71.5 °, β = 78.9 °, γ = 67.0 °
   Rb: 4 to 6 O at 2.71–3.46 Å
   Pb: 4 O at 2.06 Å
   O: 1 Pb at 2.06 Å, 5 Rb at 2.71–3.46 Å

C) P2_1/c, 204.2 Å³ per formula unit, relative energy 0.0 kJ/mol; a = 6.827 Å, b = 19.166 Å, c = 6.787 Å, β = 113.1 °
   Rb: 4 to 6 O at 2.67–3.50 Å
   Pb: 4 O at 2.06 Å
   O: 1 Pb at 2.06 Å, 5 Rb at 2.67–3.50 Å

Mixtures of solids and their lowest-energy products at 0 K

PbS2 + Hf = Pb + HfS2   -4.42 ± 0.14 eV
ThO2 + Sm2O3: no products of lower energy found
TmCl3 + Pd: no products of lower energy found
PdS + Gd2S3: no products of lower energy found